## Crystal structures (calculated, ±0.9 kcal/mol per atom)

Np3Te4
Space group I-43d (No. 220), 28 atoms in the conventional cell
Cell: a = 9.326 Å
Np ×12 at 0.8750 0.0000 0.2500; neighbours 8 Te at 3.15–3.31 Å, 8 Np at 4.36 Å
Te ×16 at 0.5756 0.0756 0.4244; neighbours 6 Np at 3.15–3.31 Å
Volume 202.8 Å³ per formula unit, formation energy -204 kcal/mol
Same arrangement of atoms: Ce3Te4, Pr3Te4, Gd3Sb4

NpTe3
Space group Cmcm (No. 63), 16 atoms in the conventional cell
Cell: a = 4.031 Å, b = 27.658 Å, c = 4.630 Å
Np ×4 at 0.5000 0.5512 0.7500; neighbours 7 Te at 3.07–3.48 Å, 6 Np at 3.66–4.63 Å
Te ×4 at 0.5000 0.6671 0.7500; neighbours 4 Te at 3.11 Å, 1 Np at 3.21 Å
Te ×4 at 0.5000 0.8139 0.7500; neighbours 4 Te at 3.11 Å
Te ×4 at 0.5000 0.9488 0.7500; neighbours 6 Np at 3.07–3.48 Å
Volume 129.1 Å³ per formula unit, formation energy -44 kcal/mol

NpTe
Space group Pm-3m (No. 221), 2 atoms in the conventional cell
Cell: a = 3.769 Å
Np ×1 at 0.0000 0.0000 0.0000; neighbours 8 Te at 3.26 Å, 6 Np at 3.77 Å
Te ×1 at 0.5000 0.5000 0.5000; neighbours 8 Np at 3.26 Å
Volume 53.5 Å³ per formula unit, formation energy -51 kcal/mol
Same arrangement of atoms: PrAg, PtAl, PrBi, CrN

NpTe3
Space group P6_3/mmc (No. 194), 8 atoms in the conventional cell
Cell: a = 6.589 Å, c = 5.877 Å
Np ×2 at 0.6667 0.3333 0.2500; neighbours 12 Te at 3.30–3.46 Å
Te ×6 at 0.3479 0.1740 0.7500; neighbours 2 Te at 3.15 Å, 4 Np at 3.30–3.46 Å
Volume 110.5 Å³ per formula unit, formation energy -54 kcal/mol